Crystal structure (calculated, from a machine-learned potential, ±0.03 eV/atom)

Cs2CuInF6
Space group Fm-3m (No. 225), 40 atoms in the conventional cell
Cell: a = 8.765 Å
Cs ×8; neighbours 12 F at 3.10 Å
In ×4; neighbours 6 F at 2.07 Å
Cu ×4; neighbours 6 F at 2.31 Å
F ×24; neighbours 1 In at 2.07 Å, 1 Cu at 2.31 Å, 4 Cs at 3.10 Å
Volume 168.3 Å³ per formula unit, formation energy -2.612 eV/atom
Same arrangement of atoms: K2CuYCl6, Cs2LiPrI6, Na2CeFeO6, Rb2LuAuCl6


Crystal structures (±0.05 eV per atom)

### Mg5Si6
Space group Pm (No. 6), 22 atoms in the conventional cell
Cell: a = 7.404 Å, b = 3.699 Å, c = 15.401 Å, β = 93.58 °
Mg ×1; neighbours 2 Si at 2.73–2.82 Å, 6 Mg at 3.09–3.34 Å
Mg ×1; neighbours 5 Si at 2.87–3.10 Å, 5 Mg at 3.17–3.36 Å
Mg ×1; neighbours 8 Si at 2.63–3.12 Å, 2 Mg at 3.22 Å
Mg ×1; neighbours 4 Si at 2.67–2.77 Å, 5 Mg at 3.20–3.37 Å
Mg ×1; neighbours 5 Si at 2.59–2.77 Å, 2 Mg at 3.19–3.37 Å
Mg ×1; neighbours 5 Si at 2.96–3.00 Å, 4 Mg at 3.32–3.36 Å
Mg ×1; neighbours 4 Si at 2.68–2.77 Å, 4 Mg at 3.18–3.22 Å
Mg ×1; neighbours 9 Si at 2.80–2.90 Å, 3 Mg at 3.17–3.20 Å
Mg ×1; neighbours 6 Si at 2.79–2.94 Å, 5 Mg at 3.15–3.39 Å
Mg ×1; neighbours 7 Si at 2.61–3.08 Å, 4 Mg at 3.09–3.39 Å
Si ×1; neighbours 2 Si at 2.40–2.42 Å, 6 Mg at 2.79–2.96 Å
Si ×1; neighbours 1 Si at 2.40 Å, 7 Mg at 2.65–2.82 Å
Si ×1; neighbours 2 Si at 2.54 Å, 7 Mg at 2.69–3.10 Å
Si ×1; neighbours 3 Si at 2.44–2.54 Å, 4 Mg at 2.87–3.12 Å
Si ×1; neighbours 2 Si at 2.39 Å, 5 Mg at 2.61–3.00 Å
Si ×1; neighbours 3 Si at 2.36–2.39 Å, 4 Mg at 2.73–2.94 Å
Si ×1; neighbours 2 Si at 2.38 Å, 5 Mg at 2.67–2.89 Å
Si ×1; neighbours 3 Si at 2.43 Å, 5 Mg at 2.68–2.96 Å
Si ×1; neighbours 3 Si at 2.39–2.43 Å, 3 Mg at 2.63–2.98 Å
Si ×1; neighbours 3 Si at 2.38 Å, 3 Mg at 2.77–2.80 Å
Si ×1; neighbours 2 Si at 2.36 Å, 4 Mg at 2.59–2.90 Å
Si ×1; neighbours 4 Si at 2.39–2.42 Å, 2 Mg at 3.08 Å
Volume 210.5 Å³ per formula unit, formation energy 0.99 eV per formula unit

### Tm5Ga3
Space group P6_3/mcm (No. 193), 16 atoms in the conventional cell
Cell: a = 8.463 Å, c = 6.306 Å
Tm ×4; neighbours 6 Ga at 3.03 Å, 8 Tm at 3.15–3.62 Å
Tm ×6; neighbours 5 Ga at 2.95–3.41 Å, 10 Tm at 3.59–3.77 Å
Ga ×6; neighbours 9 Tm at 2.95–3.41 Å
Volume 195.5 Å³ per formula unit, formation energy −4.50 eV per formula unit

### Sr3MgV2O8
Space group C2 (No. 5), 28 atoms in the conventional cell
Cell: a = 9.642 Å, b = 5.523 Å, c = 6.832 Å, β = 90.58 °
Sr ×4; neighbours 10 O at 2.42–3.04 Å
Sr ×2; neighbours 10 O at 2.58–3.03 Å
Mg ×2; neighbours 6 O at 2.02–2.17 Å
V ×4; neighbours 5 O at 1.78–2.45 Å
O ×4; neighbours 1 V at 1.80 Å, 1 Mg at 2.02 Å, 4 Sr at 2.54–2.94 Å
O ×4; neighbours 1 V at 1.80 Å, 1 Mg at 2.17 Å, 4 Sr at 2.58–3.04 Å
O ×4; neighbours 1 V at 1.82 Å, 1 Mg at 2.04 Å, 4 Sr at 2.61–2.94 Å
O ×4; neighbours 2 V at 1.78–2.45 Å, 3 Sr at 2.42–3.03 Å
Volume 181.9 Å³ per formula unit, formation energy −41.79 eV per formula unit

### Sr4Zn3F14
Space group P-62m (No. 189), 21 atoms in the conventional cell
Cell: a = 6.745 Å, c = 7.070 Å
Sr ×2; neighbours 9 F at 2.50–2.65 Å
Sr ×2; neighbours 9 F at 2.46–2.63 Å
Zn ×3; neighbours 5 F at 1.95–2.01 Å
F ×3; neighbours 1 Zn at 2.01 Å, 2 Sr at 2.46 Å
F ×6; neighbours 1 Zn at 1.95 Å, 3 Sr at 2.63–2.65 Å
F ×2; neighbours 3 Zn at 1.96 Å
F ×3; neighbours 4 Sr at 2.46–2.50 Å
Volume 278.5 Å³ per formula unit, formation energy −74.86 eV per formula unit